# Relaxed crystal structures (computed, machine-learned potential, ±1.2 kcal/mol per atom)

### YbCu4Ga
Space group P-6m2 (No. 187), 6 atoms in the conventional cell
Cell: a = 5.137 Å, c = 4.037 Å
Yb ×1 at 0.3333 0.6667 0.0000
Ga ×1 at 0.6667 0.3333 0.0000
Cu ×1 at 0.0000 0.0000 0.0000
Cu ×3 at 0.3301 0.1651 0.5000
Volume 92.2 Å³ per formula unit, formation energy -30 kcal/mol

### Zr5GaPb3
Space group P6_3/mcm (No. 193), 18 atoms in the conventional cell
Cell: a = 8.700 Å, c = 5.900 Å
Zr ×4 at 0.3333 0.6667 0.5000
Zr ×6 at 0.7360 0.0000 0.2500
Ga ×2 at 0.0000 0.0000 0.5000
Pb ×6 at 0.3880 0.0000 0.2500
Volume 193.4 Å³ per formula unit, formation energy -120 kcal/mol

### Sr3CoNbO7
Space group I4_1cd (No. 110), 96 atoms in the conventional cell
Cell: a = 5.450 Å, c = 42.881 Å
Sr ×8 at 0.0000 0.5000 0.3477
Sr ×8 at 0.0000 0.0000 0.4105
Sr ×8 at 0.0000 0.0000 0.4931
Nb ×8 at 0.0000 0.0000 0.2985
Co ×8 at 0.5000 0.5000 0.1992
O ×8 at 0.0000 0.0000 0.2546
O ×8 at 0.0000 0.5000 0.4020
O ×8 at 0.0000 0.0000 0.3463
O ×16 at 0.2388 0.7415 0.4532
O ×16 at 0.6912 0.8110 0.2996
Volume 159.2 Å³ per formula unit, formation energy -773 kcal/mol

### MgCrS2
Space group C2/m (No. 12), 8 atoms in the conventional cell
Cell: a = 6.518 Å, b = 3.553 Å, c = 6.506 Å, β = 113.50 °
Mg ×2 at 0.5000 0.0000 0.5000
Cr ×2 at 0.0000 0.0000 0.0000
S ×4 at 0.7784 0.5000 0.7485
Volume 69.1 Å³ per formula unit, formation energy -113 kcal/mol

### Zn2VWO6
Space group P2_1/c (No. 14), 20 atoms in the conventional cell
Cell: a = 5.168 Å, b = 5.179 Å, c = 9.177 Å, β = 124.11 °
V ×2 at 0.0000 0.0000 0.5000
Zn ×4 at 0.7637 0.5305 0.2532
W ×2 at 0.5000 0.5000 0.5000
O ×4 at 0.6002 0.8161 0.4341
O ×4 at 0.2356 0.6763 0.5614
O ×4 at 0.8615 0.9201 0.2467
Volume 101.7 Å³ per formula unit, formation energy -469 kcal/mol

### GeBr2F10
Space group P2_1/c (No. 14), 26 atoms in the conventional cell
Cell: a = 5.147 Å, b = 12.670 Å, c = 6.474 Å, β = 116.06 °
Ge ×2 at 0.0000 0.0000 0.5000
Br ×4 at 0.3132 0.3634 0.6631
F ×4 at 0.9896 0.6822 0.5690
F ×4 at 0.4628 0.7126 0.4100
F ×4 at 0.0054 0.9593 0.7721
F ×4 at 0.2871 0.9061 0.5424
F ×4 at 0.7411 0.9044 0.3547
Volume 189.6 Å³ per formula unit, formation energy -456 kcal/mol